Crystal structures (computed, ±0.7 kcal/mol per atom)

ZnSb2O4
Space group P1 (No. 1), 56 atoms in the conventional cell
Cell: a = 6.304 Å, b = 7.259 Å, c = 22.172 Å, α = 92.78 °, β = 92.63 °, γ = 110.15 °
Zn ×1 at 0.5592 0.1188 0.0175
Zn ×1 at 0.0865 0.2665 0.0747
Zn ×1 at 0.2971 0.1035 0.3426
Zn ×1 at 0.8620 0.2124 0.3688
Zn ×1 at 0.1438 0.9114 0.6248
Zn ×1 at 0.1485 0.7257 0.5049
Zn ×1 at 0.6961 0.6010 0.8838
Zn ×1 at 0.2051 0.0953 0.7449
Sb ×1 at 0.7142 0.7301 0.1137
Sb ×1 at 0.7140 0.9639 0.2545
Sb ×1 at 0.2435 0.8763 0.1197
Sb ×1 at 0.8483 0.0532 0.5171
Sb ×1 at 0.3035 0.6123 0.3685
Sb ×1 at 0.9247 0.4341 0.2016
Sb ×1 at 0.0217 0.5166 0.7959
Sb ×1 at 0.8644 0.7492 0.3859
Sb ×1 at 0.6876 0.1681 0.6759
Sb ×1 at 0.5136 0.4294 0.4805
Sb ×1 at 0.2341 0.4455 0.6064
Sb ×1 at 0.6414 0.0893 0.8626
Sb ×1 at 0.1936 0.1961 0.8835
Sb ×1 at 0.6785 0.7325 0.7254
Sb ×1 at 0.9646 0.9174 0.9845
Sb ×1 at 0.2674 0.6078 0.9727
O ×1 at 0.3163 0.1082 0.0731
O ×1 at 0.9895 0.8923 0.1658
O ×1 at 0.7980 0.0384 0.0500
O ×1 at 0.9663 0.7336 0.0573
O ×1 at 0.7408 0.1530 0.1935
O ×1 at 0.9980 0.0864 0.3033
O ×1 at 0.7004 0.4855 0.1473
O ×1 at 0.8666 0.0260 0.4292
O ×1 at 0.5787 0.0888 0.3150
O ×1 at 0.1029 0.3434 0.9913
O ×1 at 0.3612 0.3615 0.3842
O ×1 at 0.1358 0.4532 0.1408
O ×1 at 0.2269 0.7012 0.5903
O ×1 at 0.1916 0.8689 0.3956
O ×1 at 0.3723 0.6386 0.4598
O ×1 at 0.8111 0.4223 0.7221
O ×1 at 0.1011 0.9738 0.5415
O ×1 at 0.9738 0.4928 0.3725
O ×1 at 0.0482 0.3343 0.5286
O ×1 at 0.8186 0.6490 0.4683
O ×1 at 0.3733 0.1486 0.6717
O ×1 at 0.7782 0.3750 0.8490
O ×1 at 0.6404 0.9955 0.7436
O ×1 at 0.4938 0.1660 0.9345
O ×1 at 0.1000 0.2693 0.7953
O ×1 at 0.5211 0.5020 0.5697
O ×1 at 0.3507 0.0781 0.8238
O ×1 at 0.9758 0.8738 0.6969
O ×1 at 0.3543 0.4852 0.8962
O ×1 at 0.0332 0.6810 0.9301
O ×1 at 0.7977 0.7199 0.8058
O ×1 at 0.6702 0.7979 0.9437
Volume 118.7 Å³ per formula unit, formation energy -231 kcal/mol

---

BaCuFeF7
Space group C2 (No. 5), 40 atoms in the conventional cell
Cell: a = 10.638 Å, b = 9.896 Å, c = 5.580 Å, β = 118.66 °
Ba ×2 at 0.5000 0.8152 0.0000
Ba ×2 at 0.5000 0.1825 0.5000
Fe ×4 at 0.1912 0.1089 0.6394
Cu ×4 at 0.8153 0.8980 0.8719
F ×4 at 0.6320 0.9572 0.7665
F ×4 at 0.3737 0.0423 0.7375
F ×4 at 0.2446 0.2032 0.9767
F ×4 at 0.7491 0.7778 0.5273
F ×4 at 0.8797 0.0613 0.7355
F ×4 at 0.1303 0.9468 0.7369
F ×2 at 0.5000 0.3175 0.0000
F ×2 at 0.5000 0.6939 0.5000
Volume 128.8 Å³ per formula unit, formation energy -666 kcal/mol

---

LiMnBO3
Space group P2_1/c (No. 14), 24 atoms in the conventional cell
Cell: a = 5.405 Å, b = 8.498 Å, c = 5.809 Å, β = 115.06 °
Li ×4 at 0.8384 0.7777 0.7463
Mn ×4 at 0.6507 0.0637 0.3156
B ×4 at 0.2635 0.8658 0.1650
O ×4 at 0.0773 0.7467 0.0951
O ×4 at 0.7544 0.0001 0.7097
O ×4 at 0.4993 0.8485 0.1220
Volume 60.4 Å³ per formula unit, formation energy -332 kcal/mol

---

Rb2Cd2S3O12
Space group P2_13 (No. 198), 76 atoms in the conventional cell
Cell: a = 10.320 Å
Rb ×4 at 0.9348 0.4348 0.0652
Rb ×4 at 0.1959 0.3041 0.6959
Cd ×4 at 0.9173 0.5827 0.4173
Cd ×4 at 0.6650 0.8350 0.1650
S ×12 at 0.8734 0.4762 0.7368
O ×12 at 0.8421 0.4929 0.5995
O ×12 at 0.7558 0.5034 0.8137
O ×12 at 0.7388 0.0814 0.8424
O ×12 at 0.5255 0.4332 0.2791
Volume 274.8 Å³ per formula unit, formation energy -805 kcal/mol

---

ZnLaCrFeO6
Space group Pc (No. 7), 20 atoms in the conventional cell
Cell: a = 5.270 Å, b = 5.490 Å, c = 9.118 Å, β = 125.27 °
La ×2 at 0.2384 0.7793 0.2490
Zn ×2 at 0.7735 0.2517 0.2445
Cr ×2 at 0.4952 0.2651 0.5005
Fe ×2 at 0.0014 0.2513 0.0031
O ×2 at 0.4006 0.7582 0.7590
O ×2 at 0.1498 0.9539 0.9420
O ×2 at 0.7532 0.9716 0.5513
O ×2 at 0.6692 0.2574 0.7409
O ×2 at 0.8082 0.5054 0.5627
O ×2 at 0.2106 0.4989 0.9471
Volume 107.7 Å³ per formula unit, formation energy -529 kcal/mol

---

LiFeS2O8
Space group Pc (No. 7), 96 atoms in the conventional cell
Cell: a = 9.128 Å, b = 8.919 Å, c = 13.340 Å, β = 90.28 °
Li ×2 at 0.9393 0.5476 0.6199
Li ×2 at 0.5618 0.0356 0.6254
Li ×2 at 0.2290 0.2989 0.8744
Li ×2 at 0.0464 0.9770 0.3745
Fe ×2 at 0.8528 0.6429 0.8752
Fe ×2 at 0.6413 0.1428 0.8746
Fe ×2 at 0.3634 0.6398 0.6288
Fe ×2 at 0.1405 0.1438 0.6243
S ×2 at 0.9236 0.6875 0.2742
S ×2 at 0.8428 0.0647 0.5110
S ×2 at 0.6538 0.5656 0.5105
S ×2 at 0.5763 0.8143 0.7791
S ×2 at 0.4253 0.3108 0.7225
S ×2 at 0.3415 0.0648 0.9889
S ×2 at 0.1550 0.5635 0.9904
S ×2 at 0.0778 0.1884 0.2241
O ×2 at 0.0046 0.0478 0.5242
O ×2 at 0.9865 0.7555 0.6447
O ×2 at 0.9806 0.2754 0.6730
O ×2 at 0.9201 0.5210 0.2765
O ×2 at 0.8144 0.0236 0.9178
O ×2 at 0.8073 0.7783 0.9887
O ×2 at 0.7750 0.7476 0.2816
O ×2 at 0.7638 0.0125 0.5961
O ×2 at 0.7377 0.5197 0.5964
O ×2 at 0.7270 0.7515 0.7808
O ×2 at 0.6868 0.7247 0.4866
O ×2 at 0.6897 0.5214 0.9190
O ×2 at 0.5912 0.9832 0.7745
O ×2 at 0.5161 0.2202 0.1766
O ×2 at 0.5107 0.2453 0.6445
O ×2 at 0.4952 0.5485 0.5272
O ×2 at 0.5008 0.0444 0.9752
O ×2 at 0.4872 0.2349 0.3590
O ×2 at 0.4781 0.2704 0.8249
O ×2 at 0.4201 0.4753 0.7200
O ×2 at 0.3082 0.0214 0.5809
O ×2 at 0.3084 0.2248 0.0104
O ×2 at 0.2699 0.2545 0.7220
O ×2 at 0.2569 0.0232 0.9022
O ×2 at 0.2304 0.5078 0.9043
O ×2 at 0.2277 0.2482 0.2199
O ×2 at 0.1932 0.2792 0.5116
O ×2 at 0.1865 0.5246 0.5833
O ×2 at 0.0852 0.0200 0.2237
O ×2 at 0.0177 0.2224 0.3255
O ×2 at 0.0190 0.7486 0.3518
O ×2 at 0.9929 0.5489 0.9786
Volume 135.7 Å³ per formula unit, formation energy -484 kcal/mol